Relaxed crystal structures (calculated, ±1.2 kcal/mol per atom)

Mg16HSi8O32
Space group Pm (No. 6), 57 atoms in the conventional cell
Cell: a = 5.690 Å, b = 11.493 Å, c = 8.266 Å, β = 90.10 °
Mg ×1 at 0.7498 0.5000 0.2208; neighbours 6 O at 2.03–2.09 Å
Mg ×1 at 0.2498 0.5000 0.7797; neighbours 6 O at 2.03–2.09 Å
Mg ×2 at 0.2500 0.2525 0.7510; neighbours 6 O at 2.03–2.13 Å
Mg ×2 at 0.0007 0.8764 0.0003; neighbours 6 O at 2.02–2.14 Å
Mg ×2 at 0.4990 0.1231 0.0007; neighbours 6 O at 2.02–2.13 Å
Mg ×1 at 0.2442 0.0000 0.7257; neighbours 6 O at 2.00–2.13 Å
Mg ×1 at 0.7581 0.0000 0.2673; neighbours 6 O at 1.97–2.19 Å
Mg ×2 at 0.7497 0.7482 0.2492; neighbours 6 O at 2.04–2.13 Å
Mg ×2 at 0.4991 0.3796 0.4992; neighbours 6 O at 2.00–2.14 Å
Mg ×2 at 0.0004 0.6205 0.4992; neighbours 6 O at 2.00–2.14 Å
Si ×2 at 0.7499 0.6292 0.8680; neighbours 4 O at 1.63–1.70 Å
Si ×2 at 0.2497 0.3704 0.1327; neighbours 4 O at 1.63–1.70 Å
Si ×2 at 0.2501 0.1329 0.3663; neighbours 4 O at 1.63–1.74 Å
Si ×2 at 0.7494 0.8586 0.6388; neighbours 4 O at 1.62–1.86 Å
H ×1 at 0.5499 0.0000 0.5073; neighbours 1 O at 1.01 Å
O ×1 at 0.7502 0.5000 0.9677; neighbours 2 Si at 1.70 Å, 1 Mg at 2.09 Å
O ×1 at 0.2496 0.5000 0.0330; neighbours 2 Si at 1.70 Å, 1 Mg at 2.09 Å
O ×1 at 0.7498 0.5000 0.4663; neighbours 5 Mg at 2.01–2.03 Å
O ×1 at 0.2497 0.5000 0.5336; neighbours 5 Mg at 2.00–2.03 Å
O ×2 at 0.7501 0.7398 0.9941; neighbours 1 Si at 1.64 Å, 3 Mg at 2.11–2.13 Å
O ×2 at 0.2497 0.2603 0.0059; neighbours 1 Si at 1.64 Å, 3 Mg at 2.11 Å
O ×2 at 0.9894 0.8723 0.7420; neighbours 1 Si at 1.62 Å, 3 Mg at 2.06–2.14 Å
O ×2 at 0.5091 0.1293 0.7436; neighbours 1 Si at 1.63 Å, 3 Mg at 2.05–2.13 Å
O ×2 at 0.4910 0.1274 0.2581; neighbours 1 Si at 1.64 Å, 3 Mg at 2.05–2.13 Å
O ×2 at 0.0108 0.8724 0.2572; neighbours 1 Si at 1.63 Å, 3 Mg at 2.06–2.13 Å
O ×1 at 0.2592 0.0000 0.4680; neighbours 2 Si at 1.74 Å, 1 Mg at 2.13 Å
O ×1 at 0.7245 0.0000 0.5317; neighbours 1 H at 1.01 Å, 2 Si at 1.86 Å, 1 Mg at 2.19 Å
O ×1 at 0.2494 0.0000 0.9680; neighbours 5 Mg at 2.00–2.02 Å
O ×1 at 0.7506 0.0000 0.0285; neighbours 5 Mg at 1.97–2.03 Å
O ×2 at 0.2500 0.2418 0.4941; neighbours 1 Si at 1.64 Å, 3 Mg at 2.13 Å
O ×2 at 0.7497 0.7543 0.5063; neighbours 1 Si at 1.62 Å, 3 Mg at 2.10–2.13 Å
O ×2 at 0.4888 0.3731 0.2421; neighbours 1 Si at 1.63 Å, 3 Mg at 2.04–2.13 Å
O ×2 at 0.0110 0.6269 0.2421; neighbours 1 Si at 1.63 Å, 3 Mg at 2.04–2.13 Å
O ×2 at 0.9884 0.6269 0.7581; neighbours 1 Si at 1.63 Å, 3 Mg at 2.03–2.14 Å
O ×2 at 0.5110 0.3734 0.7581; neighbours 1 Si at 1.63 Å, 3 Mg at 2.03–2.14 Å
Volume 540.5 Å³ per formula unit, formation energy -4019 kcal/mol

---

Mg10H4Si3O18
Space group Pnnm (No. 58), 70 atoms in the conventional cell
Cell: a = 5.077 Å, b = 13.921 Å, c = 8.683 Å
Mg ×4 at 0.1688 0.1737 0.0000; neighbours 6 O at 2.00–2.27 Å
Mg ×8 at 0.6578 0.1765 0.1759; neighbours 6 O at 1.96–2.18 Å
Mg ×4 at 0.0000 0.0000 0.8214; neighbours 6 O at 2.06–2.14 Å
Mg ×4 at 0.5000 0.0000 0.6582; neighbours 6 O at 2.07–2.12 Å
Si ×2 at 0.5000 0.0000 0.0000; neighbours 6 O at 1.78–1.89 Å
Si ×4 at 0.4855 0.3763 0.0000; neighbours 4 O at 1.64 Å
H ×8 at 0.9225 0.3085 0.1025; neighbours 1 O at 0.97 Å
O ×4 at 0.7930 0.4144 0.0000; neighbours 1 Si at 1.65 Å, 2 Mg at 2.10 Å
O ×4 at 0.8040 0.0789 0.0000; neighbours 1 Si at 1.89 Å, 5 Mg at 2.14–2.27 Å
O ×8 at 0.4823 0.2477 0.3413; neighbours 1 H at 0.97 Å, 3 Mg at 1.96–2.00 Å
O ×8 at 0.3553 0.0733 0.1452; neighbours 1 Si at 1.78 Å, 4 Mg at 2.09–2.12 Å
O ×8 at 0.3315 0.4135 0.1567; neighbours 1 Si at 1.65 Å, 3 Mg at 2.06–2.11 Å
O ×4 at 0.4928 0.2585 0.0000; neighbours 1 Si at 1.64 Å, 3 Mg at 2.02–2.08 Å
Volume 306.8 Å³ per formula unit, formation energy -2299 kcal/mol